## Crystal structures (calculated, machine-learned potential, ±0.05 eV per atom)

CoH6PO6F
Space group P-1 (No. 2), 30 atoms in the conventional cell
Cell: a = 4.745 Å, b = 5.603 Å, c = 10.199 Å, α = 96.04 °, β = 99.46 °, γ = 91.57 °
Co ×1 at 0.0000 0.0000 0.0000; neighbours 6 O at 2.07–2.16 Å
Co ×1 at 0.5000 0.0000 0.5000; neighbours 6 O at 2.09–2.10 Å
P ×2 at 0.0671 0.8328 0.6939; neighbours 3 O at 1.50–1.52 Å, 1 F at 1.57 Å
H ×2 at 0.5109 0.7607 0.8974; neighbours 1 O at 0.98 Å
H ×2 at 0.7349 0.5595 0.9215; neighbours 1 O at 0.97 Å
H ×2 at 0.2464 0.8200 0.2121; neighbours 1 O at 0.99 Å
H ×2 at 0.4673 0.7993 0.1144; neighbours 1 O at 0.97 Å
H ×2 at 0.6428 0.5384 0.4027; neighbours 1 O at 0.98 Å
H ×2 at 0.8628 0.7405 0.3886; neighbours 1 O at 0.97 Å
O ×2 at 0.2007 0.8851 0.8405; neighbours 1 P at 1.52 Å, 1 Co at 2.07 Å
O ×2 at 0.2809 0.7741 0.6030; neighbours 1 P at 1.50 Å, 1 Co at 2.09 Å
O ×2 at 0.8595 0.0211 0.6507; neighbours 1 P at 1.51 Å, 1 Co at 2.09 Å
O ×2 at 0.6916 0.7230 0.9521; neighbours 2 H at 0.97 Å, 1 Co at 2.07 Å
O ×2 at 0.2669 0.7698 0.1187; neighbours 2 H at 0.97–0.99 Å, 1 Co at 2.16 Å
O ×2 at 0.6622 0.7091 0.3922; neighbours 2 H at 0.97 Å, 1 Co at 2.10 Å
F ×2 at 0.8829 0.5935 0.6855; neighbours 1 P at 1.57 Å
Volume 132.9 Å³ per formula unit, formation energy −24.10 eV per formula unit

Na3TiSi2GePO12
Space group P1 (No. 1), 80 atoms in the conventional cell
Cell: a = 8.661 Å, b = 8.719 Å, c = 12.232 Å, α = 90.58 °, β = 90.06 °, γ = 90.05 °
Na: neighbours 6 to 8 O at 2.25–3.01 Å
Ti: neighbours 6 O at 1.79–2.21 Å
Si: neighbours 4 O at 1.60–1.65 Å
Ge: neighbours 6 O at 1.78–2.10 Å
P: neighbours 4 O at 1.52–1.55 Å
O: neighbours 0 to 1 Si at 1.60–1.65 Å, 0 to 1 Ge at 1.78–2.10 Å, 0 to 3 Na at 2.25–3.01 Å, 0 to 1 Ti at 1.79–2.21 Å, 0 to 1 P at 1.52–1.55 Å
Volume 230.9 Å³ per formula unit, formation energy −54.01 eV per formula unit

* * *

## Crystal structure (±3 kJ/mol per atom)

BaCeEuCrO6
Space group F-43m (No. 216), 40 atoms in the conventional cell
Cell: a = 8.213 Å
Ba ×4; neighbours 12 O at 2.91 Å
Ce ×4; neighbours 6 O at 2.19 Å
Eu ×4; neighbours 12 O at 2.91 Å
Cr ×4; neighbours 6 O at 1.92 Å
O ×24; neighbours 1 Cr at 1.92 Å, 1 Ce at 2.19 Å, 2 Eu at 2.91 Å, 2 Ba at 2.91 Å
Volume 138.5 Å³ per formula unit, formation energy -2914 kJ/mol